Crystal structure (calculated, ±3 kJ/mol per atom)

AlPO4
Space group Cmcm (No. 63), 24 atoms in the conventional cell
Cell: a = 5.087 Å, b = 7.533 Å, c = 5.960 Å
Al ×4 at 0.0000 0.5000 0.0000; neighbours 6 O at 1.80–1.97 Å
P ×4 at 0.0000 0.1524 0.7500; neighbours 4 O at 1.50–1.57 Å
O ×8 at 0.0000 0.7370 0.4591; neighbours 1 P at 1.50 Å, 1 Al at 1.80 Å
O ×8 at 0.7506 0.0306 0.7500; neighbours 1 P at 1.57 Å, 2 Al at 1.97 Å
Volume 57.1 Å³ per formula unit, formation energy -1718 kJ/mol

Crystal structures (±5 kJ/mol per atom)

### MnCrN2
Space group R3m (No. 160), 12 atoms in the conventional cell
Cell: a = 2.795 Å, c = 15.303 Å
Mn ×3 at 0.3333 0.6667 0.7481; neighbours 6 N at 2.06–2.11 Å, 1 Cr at 2.59 Å, 6 Mn at 2.80 Å
Cr ×3 at 0.6667 0.3333 0.5842; neighbours 6 N at 2.03 Å, 1 Mn at 2.59 Å
N ×3 at 0.0000 0.0000 0.5035; neighbours 3 Cr at 2.03 Å, 3 Mn at 2.11 Å
N ×3 at 0.0000 0.0000 0.6642; neighbours 3 Cr at 2.03 Å, 3 Mn at 2.06 Å
Volume 34.5 Å³ per formula unit, formation energy -135 kJ/mol

### CaH2O2
Space group P2_1/c (No. 14), 20 atoms in the conventional cell
Cell: a = 5.409 Å, b = 6.051 Å, c = 5.963 Å, β = 104.36 °
Ca ×4 at 0.3114 0.4296 0.1870; neighbours 7 O at 2.34–2.59 Å
H ×4 at 0.1333 0.9996 0.2027; neighbours 1 O at 0.96 Å
H ×4 at 0.2273 0.7232 0.4247; neighbours 1 O at 0.97 Å
O ×4 at 0.0733 0.1217 0.2790; neighbours 1 H at 0.96 Å, 3 Ca at 2.40–2.47 Å
O ×4 at 0.4086 0.7393 0.4957; neighbours 1 H at 0.97 Å, 4 Ca at 2.34–2.59 Å
Volume 47.3 Å³ per formula unit, formation energy -1001 kJ/mol